# Relaxed crystal structure (computed, ±0.03 eV/atom)

### Sr10CoFe4Mo5O30
Space group P-1 (No. 2), 50 atoms in the conventional cell
Cell: a = 7.817 Å, b = 9.594 Å, c = 9.651 Å, α = 80.04 °, β = 66.11 °, γ = 65.96 °
Sr ×2 at 0.3502 0.5994 0.2004; neighbours 12 O at 2.60–2.98 Å
Sr ×2 at 0.8500 0.6001 0.2005; neighbours 12 O at 2.61–2.97 Å
Sr ×2 at 0.7500 0.0001 0.0003; neighbours 12 O at 2.60–2.96 Å
Sr ×2 at 0.5503 0.7997 0.6000; neighbours 12 O at 2.61–2.97 Å
Sr ×2 at 0.0505 0.7991 0.6003; neighbours 12 O at 2.61–2.98 Å
Fe ×2 at 0.4000 0.8999 0.3000; neighbours 6 O at 2.00–2.03 Å
Fe ×2 at 0.8001 0.2999 0.0998; neighbours 6 O at 2.01 Å
Co ×1 at 0.0000 0.5000 0.5000; neighbours 6 O at 2.04 Å
Mo ×2 at 0.9005 0.8993 0.3006; neighbours 6 O at 1.89–1.94 Å
Mo ×2 at 0.2994 0.3004 0.1005; neighbours 6 O at 1.90–1.94 Å
Mo ×1 at 0.5000 0.5000 0.5000; neighbours 6 O at 1.90–1.95 Å
O ×2 at 0.1384 0.9269 0.2866; neighbours 1 Mo at 1.93 Å, 1 Fe at 2.01 Å, 4 Sr at 2.61–2.98 Å
O ×2 at 0.8191 0.0951 0.2026; neighbours 1 Mo at 1.93 Å, 1 Fe at 2.02 Å, 4 Sr at 2.61–2.96 Å
O ×2 at 0.3817 0.1034 0.1975; neighbours 1 Mo at 1.94 Å, 1 Fe at 2.01 Å, 4 Sr at 2.60–2.97 Å
O ×2 at 0.5393 0.3250 0.0866; neighbours 1 Mo at 1.93 Å, 1 Fe at 2.01 Å, 4 Sr at 2.61–2.96 Å
O ×2 at 0.1554 0.3961 0.2929; neighbours 1 Mo at 1.90 Å, 1 Co at 2.05 Å, 4 Sr at 2.76 Å
O ×2 at 0.0619 0.2737 0.1121; neighbours 1 Mo at 1.93 Å, 1 Fe at 2.01 Å, 4 Sr at 2.61–2.97 Å
O ×2 at 0.2192 0.4957 0.0016; neighbours 1 Mo at 1.93 Å, 1 Fe at 2.01 Å, 4 Sr at 2.61–2.97 Å
O ×2 at 0.0471 0.8026 0.1035; neighbours 1 Mo at 1.94 Å, 1 Fe at 2.01 Å, 4 Sr at 2.76–2.77 Å
O ×2 at 0.5536 0.7976 0.0951; neighbours 1 Mo at 1.94 Å, 1 Fe at 2.03 Å, 4 Sr at 2.76 Å
O ×2 at 0.3385 0.1256 0.6877; neighbours 1 Mo at 1.94 Å, 1 Fe at 2.01 Å, 4 Sr at 2.61–2.97 Å
O ×2 at 0.0194 0.2929 0.6039; neighbours 1 Mo at 1.89 Å, 1 Co at 2.04 Å, 4 Sr at 2.61–2.96 Å
O ×2 at 0.5820 0.3033 0.5989; neighbours 1 Mo at 1.94 Å, 1 Fe at 2.00 Å, 4 Sr at 2.60–2.97 Å
O ×2 at 0.7339 0.5257 0.4872; neighbours 1 Mo at 1.90 Å, 1 Co at 2.04 Å, 4 Sr at 2.61–2.96 Å
O ×2 at 0.3522 0.5988 0.6965; neighbours 1 Mo at 1.95 Å, 1 Fe at 2.01 Å, 4 Sr at 2.75 Å
O ×2 at 0.2473 0.0018 0.5043; neighbours 1 Mo at 1.93 Å, 1 Fe at 2.02 Å, 4 Sr at 2.76 Å
Volume 604.4 Å³ per formula unit, formation energy -2.581 eV/atom

* * *

# Relaxed crystal structures (±0.7 kcal/mol per atom)

### Sr20Co9FeMo10O60
Space group P-1 (No. 2), 100 atoms in the conventional cell
Cell: a = 9.598 Å, b = 11.048 Å, c = 12.564 Å, α = 102.70 °, β = 98.11 °, γ = 106.72 °
Sr ×2 at 0.9513 0.2750 0.1499
Sr ×2 at 0.5511 0.4752 0.3514
Sr ×2 at 0.1505 0.6739 0.5499
Sr ×2 at 0.7497 0.8759 0.7506
Sr ×2 at 0.3488 0.0737 0.9505
Sr ×2 at 0.6524 0.4261 0.0514
Sr ×2 at 0.2492 0.6242 0.2508
Sr ×2 at 0.8491 0.8233 0.4497
Sr ×2 at 0.4504 0.0247 0.6496
Sr ×2 at 0.0503 0.2252 0.8510
Fe ×1 at 0.0000 0.0000 0.0000
Co ×2 at 0.6005 0.1996 0.2000
Co ×2 at 0.2000 0.3994 0.3994
Co ×2 at 0.6012 0.7007 0.2000
Co ×1 at 0.0000 0.5000 0.0000
Co ×2 at 0.1996 0.8998 0.3992
Mo ×2 at 0.3029 0.3514 0.1008
Mo ×2 at 0.9004 0.5501 0.3001
Mo ×2 at 0.5001 0.7504 0.4999
Mo ×2 at 0.1003 0.9499 0.6986
Mo ×2 at 0.6991 0.1520 0.8999
O ×2 at 0.6531 0.1735 0.0442
O ×2 at 0.2516 0.3729 0.2432
O ×2 at 0.8521 0.5748 0.4443
O ×2 at 0.4512 0.7746 0.6439
O ×2 at 0.0507 0.9748 0.8478
O ×2 at 0.4214 0.2503 0.1400
O ×2 at 0.0218 0.4509 0.3406
O ×2 at 0.6218 0.6514 0.5407
O ×2 at 0.2204 0.8513 0.7414
O ×2 at 0.8260 0.0511 0.9421
O ×2 at 0.1311 0.1885 0.0434
O ×2 at 0.7324 0.3930 0.2445
O ×2 at 0.3329 0.5927 0.4439
O ×2 at 0.9321 0.7940 0.6458
O ×2 at 0.5344 0.9930 0.8450
O ×2 at 0.9484 0.5260 0.1558
O ×2 at 0.5484 0.7265 0.3556
O ×2 at 0.7486 0.1258 0.7570
O ×2 at 0.1473 0.9261 0.5561
O ×2 at 0.3476 0.3254 0.9560
O ×2 at 0.0682 0.7073 0.3564
O ×2 at 0.4685 0.5069 0.1561
O ×2 at 0.6680 0.9075 0.5558
O ×2 at 0.2674 0.1064 0.7572
O ×2 at 0.8674 0.3072 0.9563
O ×2 at 0.7789 0.6493 0.2591
O ×2 at 0.1778 0.4469 0.0591
O ×2 at 0.9791 0.0500 0.6611
O ×2 at 0.3784 0.8494 0.4591
O ×2 at 0.5793 0.2505 0.8600
Volume 1214.6 Å³ per formula unit, formation energy -5858 kcal/mol

### Sr16Co2Fe6Mo8O45
Space group P1 (No. 1), 77 atoms in the conventional cell
Cell: a = 5.579 Å, b = 5.582 Å, c = 31.179 Å, α = 90.05 °, β = 90.12 °, γ = 90.27 °
Sr: neighbours 10 to 12 O at 2.52–3.12 Å
Fe: neighbours 5 to 6 O at 1.95–2.10 Å
Co: neighbours 6 O at 2.00–2.07 Å
Mo: neighbours 5 to 6 O at 1.83–2.01 Å
O: neighbours 1 Mo at 1.83–2.01 Å, 0 to 1 Co at 2.00–2.07 Å, 4 Sr at 2.52–3.12 Å, 0 to 1 Fe at 1.95–2.10 Å
Volume 970.9 Å³ per formula unit, formation energy -4400 kcal/mol